# Lowest-energy products of mixtures of solids, 0 K (computed, from a machine-learned potential)

BaS + PbS: no products of lower energy found
Lu2S3 + 2 Tb ⟶ Lu + LuS + 2 TbS   -165 ± 20 kJ/mol
Gd2O3 + Tc2O7: no products of lower energy found
CrI3 + Pm ⟶ Cr + PmI3   -374 ± 10 kJ/mol

MgBr2 + BiBr3: no products of lower energy found

3 RuSe2 + 4 Gd -> 3 Ru + 2 Gd2Se3
Formation energies (eV): RuSe2 -1.684; Gd 0.000; Ru 0.000; Gd2Se3 -10.823.
ΔE = 3×(0.000) + 2×(-10.823) − 3×(-1.684) − 4×(0.000) ≈ -16.59 ± 0.5 eV

3 GeO2 + 4 Ga -> 3 Ge + 2 Ga2O3
Formation energies (eV): GeO2 -6.012; Ga 0.000; Ge 0.000; Ga2O3 -11.388.
ΔE = 3×(0.000) + 2×(-11.388) − 3×(-6.012) − 4×(0.000) ≈ -4.74 ± 0.3 eV

PbO + Yb2O3: no products of lower energy found
Sm2Te3 + 3 Ca -> 2 Sm + 3 CaTe   -68 ± 7 kcal/mol
3 Np2S5 + 6 Ce2S3 -> Ce10S19 + 2 CeS2 + 2 Np3S5   -27 ± 20 kcal/mol
CoO + Nd2O3: no products of lower energy found
YBr3 + AsBr3: no products of lower energy found
CrI3 + SnI4: no products of lower energy found
MnS + Hg: no products of lower energy found
AuBr3 + Y -> Au + YBr3   -190 ± 2 kcal/mol
EuF2 + Ca -> Eu + CaF2   -7 ± 1.8 kcal/mol
SbCl5 + TaCl5: no products of lower energy found